## Mixtures of solids and their lowest-energy products at 0 K (calculated, machine-learned potential)

CdO + Lu2O3: no products of lower energy found
B2S3 + Co2S3: no products of lower energy found